# Crystal structures (calculated, ±0.03 eV per atom)

La2Si3O9
Space group P6_3/m (No. 176), 28 atoms in the conventional cell
Cell: a = 6.757 Å, c = 10.154 Å
La ×4 at 0.6667 0.3333 0.4738; neighbours 6 O at 2.39–2.49 Å
Si ×6 at 0.9626 0.7270 0.7500; neighbours 4 O at 1.61–1.64 Å
O ×6 at 0.9684 0.7605 0.2500; neighbours 2 Si at 1.63 Å
O ×12 at 0.9616 0.5953 0.6178; neighbours 1 Si at 1.61 Å, 2 La at 2.39–2.49 Å
Volume 200.7 Å³ per formula unit, formation energy −48.49 eV per formula unit

---

La2Si2O7
Space group P4_1 (No. 76), 88 atoms in the conventional cell
Cell: a = 6.801 Å, c = 24.719 Å
La ×4 at 0.3269 0.9804 0.1017; neighbours 9 O at 2.43–2.81 Å
La ×4 at 0.7529 0.8121 0.0021; neighbours 11 O at 2.43–3.35 Å
La ×4 at 0.7302 0.3854 0.1092; neighbours 9 O at 2.42–2.99 Å
La ×4 at 0.8282 0.5748 0.5002; neighbours 8 O at 2.38–2.83 Å
Si ×4 at 0.7942 0.9075 0.1366; neighbours 4 O at 1.59–1.67 Å
Si ×4 at 0.6551 0.2748 0.9835; neighbours 4 O at 1.60–1.66 Å
Si ×4 at 0.2465 0.8838 0.9758; neighbours 4 O at 1.60–1.65 Å
Si ×4 at 0.5010 0.8019 0.8791; neighbours 4 O at 1.60–1.67 Å
O ×4 at 0.6341 0.0742 0.1554; neighbours 1 Si at 1.64 Å, 3 La at 2.47–2.56 Å
O ×4 at 0.6731 0.7549 0.0984; neighbours 1 Si at 1.63 Å, 3 La at 2.47–2.81 Å
O ×4 at 0.9714 0.0179 0.1073; neighbours 1 Si at 1.59 Å, 3 La at 2.43–3.31 Å
O ×4 at 0.7884 0.1358 0.9422; neighbours 2 Si at 1.66 Å, 1 La at 2.66 Å
O ×4 at 0.6097 0.1295 0.0342; neighbours 1 Si at 1.63 Å, 3 La at 2.50–2.74 Å
O ×4 at 0.7884 0.4503 0.0082; neighbours 1 Si at 1.62 Å, 3 La at 2.48–2.62 Å
O ×4 at 0.3837 0.7515 0.0157; neighbours 1 Si at 1.63 Å, 3 La at 2.57–2.67 Å
O ×4 at 0.6467 0.4660 0.2018; neighbours 1 Si at 1.60 Å, 2 La at 2.38–2.42 Å
O ×4 at 0.0676 0.7425 0.9562; neighbours 1 Si at 1.62 Å, 3 La at 2.47–2.69 Å
O ×4 at 0.7146 0.3103 0.6590; neighbours 1 Si at 1.60 Å, 2 La at 2.43–2.45 Å
O ×4 at 0.9598 0.4419 0.5829; neighbours 1 Si at 1.61 Å, 3 La at 2.41–3.28 Å
O ×4 at 0.6433 0.6449 0.6008; neighbours 1 Si at 1.62 Å, 3 La at 2.56–2.83 Å
O ×4 at 0.6201 0.0556 0.4227; neighbours 2 Si at 1.65–1.67 Å, 2 La at 2.71–3.33 Å
O ×4 at 0.8298 0.9281 0.5086; neighbours 1 Si at 1.60 Å, 3 La at 2.41–3.35 Å
Volume 142.9 Å³ per formula unit, formation energy −39.67 eV per formula unit

---

La2Si2O7
Space group P-1 (No. 2), 44 atoms in the conventional cell
Cell: a = 6.777 Å, b = 6.823 Å, c = 12.435 Å, α = 82.30 °, β = 87.95 °, γ = 89.00 °
La ×2 at 0.9174 0.1656 0.8435; neighbours 9 O at 2.43–2.77 Å
La ×2 at 0.3215 0.7641 0.8599; neighbours 10 O at 2.41–3.41 Å
La ×2 at 0.6303 0.6349 0.3605; neighbours 8 O at 2.39–2.73 Å
La ×2 at 0.7657 0.7743 0.6517; neighbours 10 O at 2.43–3.21 Å
Si ×2 at 0.2277 0.8973 0.6058; neighbours 4 O at 1.59–1.67 Å
Si ×2 at 0.8362 0.3031 0.5876; neighbours 4 O at 1.60–1.65 Å
Si ×2 at 0.8373 0.6864 0.9131; neighbours 4 O at 1.60–1.66 Å
Si ×2 at 0.5671 0.7133 0.1047; neighbours 4 O at 1.60–1.66 Å
O ×2 at 0.0783 0.9183 0.7092; neighbours 1 Si at 1.63 Å, 3 La at 2.52–2.72 Å
O ×2 at 0.4023 0.7496 0.6528; neighbours 1 Si at 1.61 Å, 3 La at 2.47–2.66 Å
O ×2 at 0.6966 0.9002 0.4607; neighbours 1 Si at 1.59 Å, 2 La at 2.39–2.47 Å
O ×2 at 0.0901 0.7833 0.5254; neighbours 2 Si at 1.65 Å, 1 La at 2.65 Å
O ×2 at 0.6909 0.4922 0.5521; neighbours 1 Si at 1.63 Å, 3 La at 2.49–2.51 Å
O ×2 at 0.7021 0.1429 0.6640; neighbours 1 Si at 1.62 Å, 3 La at 2.57–2.73 Å
O ×2 at 0.9850 0.6313 0.3452; neighbours 1 Si at 1.60 Å, 3 La at 2.40–3.21 Å
O ×2 at 0.0037 0.8271 0.9535; neighbours 1 Si at 1.63 Å, 3 La at 2.47–2.61 Å
O ×2 at 0.3814 0.8160 0.0435; neighbours 1 Si at 1.60 Å, 2 La at 2.41–2.43 Å
O ×2 at 0.4985 0.4647 0.8024; neighbours 1 Si at 1.62 Å, 3 La at 2.42–3.18 Å
O ×2 at 0.2945 0.1434 0.8363; neighbours 1 Si at 1.63 Å, 3 La at 2.56–2.73 Å
O ×2 at 0.2984 0.4088 0.9800; neighbours 2 Si at 1.66 Å, 2 La at 2.67–3.41 Å
O ×2 at 0.0594 0.4757 0.1524; neighbours 1 Si at 1.60 Å, 3 La at 2.46–3.10 Å
O ×2 at 0.3097 0.1668 0.1629; neighbours 1 Si at 1.63 Å, 3 La at 2.43–2.77 Å
Volume 142.4 Å³ per formula unit, formation energy −39.67 eV per formula unit

---

La2SiO5
Space group C2/c (No. 15), 96 atoms in the conventional cell
Cell: a = 11.412 Å, b = 11.811 Å, c = 11.601 Å, β = 98.84 °
La ×8 at 0.3587 0.3575 0.5696; neighbours 6 O at 2.34–2.65 Å
La ×8 at 0.1915 0.1679 0.7571; neighbours 6 O at 2.39–2.46 Å
La ×8 at 0.5253 0.8615 0.9299; neighbours 7 O at 2.37–3.40 Å
Si ×8 at 0.8320 0.9021 0.9410; neighbours 4 O at 1.62–1.65 Å
Si ×4 at 0.5000 0.1281 0.7500; neighbours 4 O at 1.63–1.65 Å
O ×8 at 0.8700 0.0189 0.8809; neighbours 1 Si at 1.63 Å, 2 La at 2.41–2.65 Å
O ×8 at 0.7965 0.0561 0.5669; neighbours 1 Si at 1.65 Å, 3 La at 2.42–3.40 Å
O ×8 at 0.7159 0.8430 0.8674; neighbours 1 Si at 1.62 Å, 2 La at 2.41–2.43 Å
O ×8 at 0.6661 0.7808 0.5769; neighbours 4 La at 2.34–2.46 Å
O ×8 at 0.6155 0.2082 0.7893; neighbours 1 Si at 1.63 Å, 2 La at 2.39 Å
O ×8 at 0.5590 0.3126 0.5394; neighbours 1 Si at 1.62 Å, 2 La at 2.42 Å
O ×8 at 0.5214 0.0519 0.6363; neighbours 1 Si at 1.65 Å, 2 La at 2.41–2.61 Å
O ×4 at 0.5000 0.7524 0.7500; neighbours 4 La at 2.39–2.43 Å
Volume 128.8 Å³ per formula unit, formation energy −28.82 eV per formula unit

---

La2SiO5
Space group P2_1/c (No. 14), 32 atoms in the conventional cell
Cell: a = 9.283 Å, b = 7.505 Å, c = 7.001 Å, β = 108.72 °
La ×4 at 0.9872 0.8760 0.7655; neighbours 7 O at 2.38–2.61 Å
La ×4 at 0.3898 0.3449 0.5947; neighbours 9 O at 2.44–3.09 Å
Si ×4 at 0.2990 0.9222 0.5429; neighbours 4 O at 1.60–1.64 Å
O ×4 at 0.1133 0.1265 0.9546; neighbours 4 La at 2.38–2.44 Å
O ×4 at 0.4079 0.7536 0.5560; neighbours 1 Si at 1.60 Å, 3 La at 2.54–3.09 Å
O ×4 at 0.1199 0.8681 0.4935; neighbours 1 Si at 1.64 Å, 3 La at 2.48–2.61 Å
O ×4 at 0.2936 0.4291 0.8682; neighbours 1 Si at 1.64 Å, 3 La at 2.44–2.58 Å
O ×4 at 0.3650 0.4631 0.2513; neighbours 1 Si at 1.64 Å, 3 La at 2.50–2.62 Å
Volume 115.5 Å³ per formula unit, formation energy −29.55 eV per formula unit

---

SrLa4Si3O13
Space group P6_3 (No. 173), 42 atoms in the conventional cell
Cell: a = 9.659 Å, c = 7.214 Å
Sr ×2 at 0.6667 0.3333 0.9978; neighbours 9 O at 2.51–2.91 Å
La ×2 at 0.3333 0.6667 0.9971; neighbours 9 O at 2.48–2.82 Å
La ×6 at 0.9868 0.7543 0.7502; neighbours 8 O at 2.31–3.37 Å
Si ×6 at 0.5995 0.6299 0.7484; neighbours 4 O at 1.62–1.64 Å
O ×6 at 0.6796 0.5176 0.7438; neighbours 1 Si at 1.62 Å, 2 La at 2.48–2.69 Å, 1 Sr at 2.51 Å
O ×6 at 0.6522 0.7448 0.9319; neighbours 1 Si at 1.64 Å, 3 La at 2.46–2.82 Å
O ×6 at 0.3372 0.2485 0.0716; neighbours 1 Si at 1.63 Å, 3 La at 2.46–3.37 Å, 1 Sr at 2.91 Å
O ×6 at 0.4055 0.5285 0.7519; neighbours 1 Si at 1.62 Å, 2 La at 2.48–2.52 Å, 1 Sr at 2.56 Å
O ×2 at 0.0000 0.0000 0.7618; neighbours 3 La at 2.31 Å
Volume 291.5 Å³ per formula unit, formation energy −77.03 eV per formula unit

---

La2Ti2SiO9
Space group C2/m (No. 12), 56 atoms in the conventional cell
Cell: a = 16.986 Å, b = 5.715 Å, c = 7.598 Å, β = 111.14 °
La ×4 at 0.2888 0.5000 0.1981; neighbours 10 O at 2.38–3.34 Å
La ×4 at 0.3950 0.5000 0.8040; neighbours 10 O at 2.27–2.96 Å
Ti ×4 at 0.5000 0.2581 0.5000; neighbours 6 O at 1.88–1.98 Å, 1 Ti at 2.76 Å
Ti ×4 at 0.0821 0.5000 0.9509; neighbours 6 O at 1.87–2.23 Å
Si ×4 at 0.1614 0.5000 0.4790; neighbours 4 O at 1.58–1.65 Å
O ×8 at 0.3829 0.2446 0.4873; neighbours 1 Si at 1.65 Å, 1 Ti at 1.96 Å, 2 La at 2.64–2.76 Å
O ×8 at 0.1606 0.2599 0.9824; neighbours 1 Ti at 1.87 Å, 3 La at 2.38–2.61 Å
O ×4 at 0.1524 0.5000 0.2611; neighbours 1 Si at 1.61 Å, 1 Ti at 2.23 Å, 3 La at 2.53–2.96 Å
O ×4 at 0.2547 0.5000 0.6292; neighbours 1 Si at 1.58 Å, 3 La at 2.27–3.34 Å
O ×4 at 0.4729 0.0000 0.3147; neighbours 3 Ti at 1.89–1.98 Å
O ×4 at 0.4756 0.5000 0.3207; neighbours 2 Ti at 1.88 Å, 2 La at 2.69–2.97 Å
O ×4 at 0.5000 0.7774 0.0000; neighbours 2 Ti at 2.02 Å, 2 La at 2.45 Å
Volume 172.0 Å³ per formula unit, formation energy −49.82 eV per formula unit

---

La4V5Si4O22
Space group P-1 (No. 2), 35 atoms in the conventional cell
Cell: a = 5.601 Å, b = 7.287 Å, c = 11.075 Å, α = 99.69 °, β = 90.05 °, γ = 112.35 °
La ×2 at 0.9225 0.8570 0.7517; neighbours 10 O at 2.43–3.07 Å
La ×2 at 0.6367 0.2860 0.7574; neighbours 10 O at 2.41–3.22 Å
V ×1 at 0.5000 0.0000 0.0000; neighbours 6 O at 1.95–2.09 Å
V ×1 at 0.5000 0.5000 0.5000; neighbours 6 O at 1.96–2.01 Å, 2 V at 2.80 Å
V ×1 at 0.5000 0.0000 0.5000; neighbours 6 O at 1.97–2.03 Å, 2 V at 2.80 Å
V ×1 at 0.0000 0.0000 0.5000; neighbours 6 O at 1.97–2.00 Å, 2 V at 2.80 Å
V ×1 at 0.0000 0.5000 0.5000; neighbours 6 O at 1.97–2.04 Å, 2 V at 2.80 Å
Si ×2 at 0.1369 0.2767 0.9569; neighbours 4 O at 1.58–1.64 Å
Si ×2 at 0.2961 0.5918 0.7692; neighbours 4 O at 1.60–1.62 Å
O ×2 at 0.2296 0.4301 0.8598; neighbours 2 Si at 1.61 Å, 2 La at 3.00–3.22 Å
O ×2 at 0.6986 0.8658 0.0822; neighbours 1 Si at 1.64 Å, 1 V at 2.04 Å, 2 La at 2.64–2.73 Å
O ×2 at 0.8330 0.1430 0.9121; neighbours 1 Si at 1.63 Å, 1 V at 2.09 Å, 2 La at 2.59–2.70 Å
O ×2 at 0.8162 0.6200 0.9028; neighbours 1 Si at 1.58 Å, 2 La at 2.52 Å
O ×2 at 0.4172 0.8195 0.8411; neighbours 1 Si at 1.60 Å, 1 V at 1.95 Å, 2 La at 2.93–3.07 Å
O ×2 at 0.4870 0.4489 0.3153; neighbours 1 Si at 1.62 Å, 1 V at 2.01 Å, 2 La at 2.52 Å
O ×2 at 0.0358 0.5493 0.6872; neighbours 1 Si at 1.61 Å, 1 V at 2.04 Å, 2 La at 2.55 Å
O ×2 at 0.3501 0.6986 0.4852; neighbours 3 V at 1.96–2.01 Å, 1 La at 2.71 Å
O ×2 at 0.1433 0.2896 0.4799; neighbours 3 V at 1.97–2.00 Å, 1 La at 2.58 Å
O ×2 at 0.7659 0.0409 0.6293; neighbours 2 V at 1.97–2.00 Å, 2 La at 2.42 Å
O ×2 at 0.2636 0.0425 0.6305; neighbours 2 V at 1.97–2.03 Å, 2 La at 2.41–2.44 Å
Volume 411.0 Å³ per formula unit, formation energy −112.81 eV per formula unit